Crystal structures (computed, ±0.05 eV/atom)

### Mn2RuN3
Space group Cmc2_1 (No. 36), 24 atoms in the conventional cell
Cell: a = 9.349 Å, b = 5.285 Å, c = 5.258 Å
Mn ×8; neighbours 4 N at 1.92–1.94 Å, 1 Ru at 2.77 Å
Ru ×4; neighbours 4 N at 1.93–2.01 Å, 2 Mn at 2.77 Å
N ×8; neighbours 3 Mn at 1.92–1.94 Å, 1 Ru at 1.98 Å
N ×4; neighbours 2 Ru at 1.93–2.01 Å, 2 Mn at 1.94 Å
Volume 64.9 Å³ per formula unit, formation energy 0.069 eV/atom

### Mn4N2S3
Space group C2/m (No. 12), 18 atoms in the conventional cell
Cell: a = 11.785 Å, b = 3.343 Å, c = 8.456 Å, β = 127.64 °
Mn ×4; neighbours 3 N at 1.88–2.03 Å, 3 S at 2.44–2.47 Å
Mn ×4; neighbours 1 N at 2.09 Å, 5 S at 2.48–2.69 Å
S ×2; neighbours 6 Mn at 2.44–2.53 Å
S ×4; neighbours 5 Mn at 2.47–2.69 Å
N ×4; neighbours 4 Mn at 1.88–2.09 Å
Volume 131.9 Å³ per formula unit, formation energy -0.520 eV/atom

### Mn3SbN
Space group Pm-3m (No. 221), 5 atoms in the conventional cell
Cell: a = 4.171 Å
Mn ×3; neighbours 2 N at 2.09 Å, 4 Sb at 2.95 Å
Sb ×1; neighbours 12 Mn at 2.95 Å
N ×1; neighbours 6 Mn at 2.09 Å
Volume 72.6 Å³ per formula unit, formation energy -0.250 eV/atom

Crystal structures (±0.07 eV per atom)

### Li2MnN2
Space group P-3m1 (No. 164), 5 atoms in the conventional cell
Cell: a = 3.000 Å, c = 5.282 Å
Li ×2 at 0.6667 0.3333 0.3620; neighbours 4 N at 1.92–2.29 Å
Mn ×1 at 0.0000 0.0000 0.0000; neighbours 6 N at 2.04 Å
N ×2 at 0.6667 0.3333 0.7946; neighbours 4 Li at 1.92–2.29 Å, 3 Mn at 2.04 Å
Volume 41.2 Å³ per formula unit, formation energy -2.45 eV per formula unit
Same arrangement of atoms: Gd2CF2, Li2RuN2, Li2CoN2

---

### UCoNiGe2
Space group P4/nmm (No. 129), 10 atoms in the conventional cell, origin choice 2
Cell: a = 4.054 Å, c = 9.469 Å
U ×2 at 0.7500 0.7500 0.2446; neighbours 9 Ge at 3.06–3.57 Å, 4 Co at 3.08 Å, 5 Ni at 3.13–3.59 Å, 4 U at 4.05 Å
Co ×2 at 0.2500 0.7500 0.0000; neighbours 4 Ge at 2.38 Å, 4 Co at 2.87 Å, 4 U at 3.08 Å
Ni ×2 at 0.7500 0.7500 0.6239; neighbours 5 Ge at 2.31–2.34 Å, 5 U at 3.13–3.59 Å
Ge ×2 at 0.7500 0.7500 0.8678; neighbours 1 Ni at 2.31 Å, 4 Co at 2.38 Å, 5 U at 3.06–3.57 Å
Ge ×2 at 0.2500 0.7500 0.5000; neighbours 4 Ni at 2.34 Å, 4 Ge at 2.87 Å, 4 U at 3.16 Å
Volume 77.8 Å³ per formula unit, formation energy -2.82 eV per formula unit

---

### Li8SbO3
Space group P1 (No. 1), 12 atoms in the conventional cell
Cell: a = 5.093 Å, b = 5.328 Å, c = 5.643 Å, α = 89.62 °, β = 69.69 °, γ = 87.99 °
Li ×1 at 0.2902 0.2111 0.6690; neighbours 3 O at 1.85–1.98 Å, 1 Sb at 2.78 Å
Li ×1 at 0.3196 0.0625 0.3009; neighbours 2 O at 1.87–1.98 Å, 2 Sb at 2.96–3.13 Å
Li ×1 at 0.7674 0.1730 0.5140; neighbours 3 O at 1.94–2.11 Å, 1 Sb at 2.95 Å
Li ×1 at 0.4870 0.7988 0.8274; neighbours 2 O at 1.89–1.90 Å, 2 Sb at 2.79–2.83 Å
Li ×1 at 0.8104 0.4087 0.8388; neighbours 2 O at 1.82–2.17 Å, 2 Sb at 2.93–3.01 Å
Li ×1 at 0.7926 0.6229 0.4676; neighbours 3 O at 2.00–2.10 Å, 1 Sb at 2.83 Å
Li ×1 at 0.2192 0.4443 0.0922; neighbours 2 O at 1.95 Å, 1 Sb at 2.99 Å
Li ×1 at 0.3001 0.6210 0.5530; neighbours 3 O at 1.90–1.96 Å, 1 Sb at 3.09 Å
Sb ×1 at 0.9121 0.9121 0.0230; neighbours 11 Li at 2.78–3.13 Å
O ×1 at 0.5001 0.4500 0.7512; neighbours 7 Li at 1.82–2.11 Å
O ×1 at 0.1006 0.3728 0.4531; neighbours 7 Li at 1.90–2.17 Å
O ×1 at 0.5007 0.9227 0.5098; neighbours 6 Li at 1.87–2.10 Å
Volume 143.5 Å³ per formula unit, formation energy -18.35 eV per formula unit

---

### Lu2S3
Space group Immm (No. 71), 10 atoms in the conventional cell
Cell: a = 3.819 Å, b = 5.275 Å, c = 11.913 Å
Lu ×4 at 0.0000 0.5000 0.1588; neighbours 6 S at 2.65–2.69 Å
S ×4 at 0.5000 0.5000 0.3135; neighbours 4 Lu at 2.65 Å
S ×2 at 0.5000 0.5000 0.0000; neighbours 4 Lu at 2.69 Å
Volume 120.0 Å³ per formula unit, formation energy -11.69 eV per formula unit

---

### Li2CrFeO4
Space group C2/m (No. 12), 16 atoms in the conventional cell
Cell: a = 9.713 Å, b = 2.912 Å, c = 5.045 Å, β = 99.95 °
Li ×4 at 0.7487 0.0000 0.7478; neighbours 6 O at 2.10–2.15 Å
Cr ×2 at 0.5000 0.5000 0.5000; neighbours 6 O at 1.99 Å
Fe ×2 at 0.5000 0.0000 0.0000; neighbours 6 O at 2.02 Å
O ×4 at 0.6148 0.5000 0.8678; neighbours 1 Cr at 1.99 Å, 2 Fe at 2.02 Å, 3 Li at 2.11–2.15 Å
O ×4 at 0.6135 0.0000 0.3749; neighbours 2 Cr at 1.99 Å, 1 Fe at 2.02 Å, 3 Li at 2.10–2.14 Å
Volume 70.3 Å³ per formula unit, formation energy -17.48 eV per formula unit

---

### YErCu2
Space group Fm-3m (No. 225), 16 atoms in the conventional cell
Cell: a = 6.874 Å
Y ×4 at 0.0000 0.0000 0.0000; neighbours 8 Cu at 2.98 Å, 6 Er at 3.44 Å
Er ×4 at 0.0000 0.5000 0.0000; neighbours 8 Cu at 2.98 Å, 6 Y at 3.44 Å
Cu ×8 at 0.7500 0.2500 0.2500; neighbours 4 Er at 2.98 Å, 4 Y at 2.98 Å
Volume 81.2 Å³ per formula unit, formation energy -0.93 eV per formula unit
Same arrangement of atoms: YbNdAg2, LiBe2Au, HoScZn2, Li2CaSi

---

### LiFeSi2O6
Space group Cc (No. 9), 40 atoms in the conventional cell
Cell: a = 7.142 Å, b = 7.232 Å, c = 10.408 Å, β = 108.91 °
Li ×4 at 0.2524 0.1075 0.3349; neighbours 4 O at 1.95–2.08 Å
Fe ×4 at 0.5987 0.3661 0.5069; neighbours 4 O at 1.82–1.88 Å
Si ×4 at 0.3313 0.3142 0.8303; neighbours 4 O at 1.60–1.65 Å
Si ×4 at 0.4884 0.0559 0.6635; neighbours 4 O at 1.61–1.66 Å
O ×4 at 0.1991 0.1510 0.8623; neighbours 1 Si at 1.61 Å, 1 Fe at 1.87 Å, 1 Li at 1.95 Å
O ×4 at 0.3105 0.9196 0.6650; neighbours 1 Si at 1.61 Å, 1 Fe at 1.88 Å, 1 Li at 1.95 Å
O ×4 at 0.4552 0.8482 0.0171; neighbours 1 Si at 1.62 Å, 1 Fe at 1.88 Å, 1 Li at 2.00 Å
O ×4 at 0.4420 0.4288 0.9644; neighbours 1 Si at 1.60 Å, 1 Fe at 1.82 Å
O ×4 at 0.5028 0.2246 0.7738; neighbours 2 Si at 1.65 Å, 1 Li at 2.08 Å
O ×4 at 0.6982 0.9499 0.7117; neighbours 2 Si at 1.61 Å
Volume 127.1 Å³ per formula unit, formation energy -26.69 eV per formula unit

---

### Sm2Cl2F
Space group C2/m (No. 12), 10 atoms in the conventional cell
Cell: a = 9.183 Å, b = 4.463 Å, c = 8.083 Å, β = 114.62 °
Sm ×4 at 0.2453 0.5000 0.7352; neighbours 1 F at 2.26 Å, 4 Cl at 2.97–3.01 Å
Cl ×4 at 0.4012 0.5000 0.1452; neighbours 4 Sm at 2.97–3.01 Å
F ×2 at 0.5000 0.0000 0.5000; neighbours 2 Sm at 2.26 Å
Volume 150.6 Å³ per formula unit, formation energy -12.95 eV per formula unit

Crystal structures (±1.2 kcal/mol per atom)

### Mn3N2Se2
Space group Pnma (No. 62), 56 atoms in the conventional cell
Cell: a = 17.148 Å, b = 3.633 Å, c = 15.167 Å
Mn ×4 at 0.0602 0.2500 0.4828; neighbours 4 N at 1.86–2.07 Å, 1 Se at 2.38 Å, 2 Mn at 2.80 Å
Mn ×4 at 0.0234 0.7500 0.9395; neighbours 3 N at 2.00–2.10 Å, 2 Se at 2.58 Å, 4 Mn at 2.70–2.77 Å
Mn ×4 at 0.1480 0.2500 0.0860; neighbours 3 N at 1.97–2.03 Å, 3 Se at 3.02–3.20 Å
Mn ×4 at 0.0985 0.7500 0.6264; neighbours 3 N at 1.96–1.99 Å, 2 Se at 2.50–2.55 Å
Mn ×4 at 0.7283 0.2500 0.9614; neighbours 2 N at 1.70–1.79 Å, 2 Se at 2.39 Å
Mn ×4 at 0.3733 0.7500 0.3662; neighbours 1 N at 2.01 Å, 4 Se at 2.46–2.59 Å, 2 Mn at 2.77 Å
Se ×4 at 0.7641 0.2500 0.5636; neighbours 4 Mn at 2.39–3.02 Å
Se ×4 at 0.9846 0.2500 0.8270; neighbours 5 Mn at 2.51–3.20 Å
Se ×4 at 0.0447 0.2500 0.3271; neighbours 2 Mn at 2.38–2.55 Å
Se ×4 at 0.8283 0.2500 0.2309; neighbours 3 Mn at 2.46–2.50 Å
N ×4 at 0.1344 0.2500 0.5905; neighbours 4 Mn at 1.79–2.07 Å
N ×4 at 0.1905 0.7500 0.1024; neighbours 3 Mn at 1.70–1.97 Å
N ×4 at 0.4479 0.2500 0.0083; neighbours 4 Mn at 1.86–1.96 Å
N ×4 at 0.4285 0.7500 0.4834; neighbours 5 Mn at 2.00–2.10 Å
Volume 118.1 Å³ per formula unit, formation energy -27 kcal/mol

### Mn2N2Se
Space group P-3m1 (No. 164), 5 atoms in the conventional cell
Cell: a = 3.387 Å, c = 6.162 Å
Mn ×2 at 0.6667 0.3333 0.1898; neighbours 4 N at 1.97–1.99 Å, 3 Se at 2.73 Å
Se ×1 at 0.0000 0.0000 0.5000; neighbours 6 Mn at 2.73 Å
N ×2 at 0.6667 0.3333 0.8709; neighbours 4 Mn at 1.97–1.99 Å
Volume 61.2 Å³ per formula unit, formation energy 2 kcal/mol

### MnSiN2
Space group Pna2_1 (No. 33), 16 atoms in the conventional cell
Cell: a = 5.265 Å, b = 6.514 Å, c = 5.062 Å
Mn ×4 at 0.0779 0.3764 0.9996; neighbours 4 N at 2.12–2.15 Å
Si ×4 at 0.5678 0.6253 0.0068; neighbours 4 N at 1.73–1.75 Å
N ×4 at 0.0472 0.9089 0.3478; neighbours 2 Si at 1.73 Å, 2 Mn at 2.12 Å
N ×4 at 0.1134 0.3401 0.4198; neighbours 2 Si at 1.75 Å, 2 Mn at 2.14 Å
Volume 43.4 Å³ per formula unit, formation energy -91 kcal/mol

Polymorphs of Mn4N (±0.8 kcal/mol)

a) Pm-3m, 56.7 Å³ per formula unit, relative energy 0.0 kcal/mol; a = 3.841 Å
   Mn (0.500, 0.500, 0.500): 12 Mn at 2.72 Å
   Mn (0.000, 0.000, 0.500): 2 N at 1.92 Å, 12 Mn at 2.72 Å
   N (0.000, 0.000, 0.000): 6 Mn at 1.92 Å

b) I4/mmm, 57.2 Å³ per formula unit, relative energy 3.6 kcal/mol; a = 3.854 Å, c = 7.703 Å
   Mn (0.500, 0.000, 0.500): 2 N at 1.93 Å, 12 Mn at 2.70–2.75 Å
   Mn (0.000, 0.000, 0.246): 1 N at 1.96 Å, 12 Mn at 2.70–2.75 Å
   N (0.000, 0.000, 0.500): 6 Mn at 1.93–1.96 Å

Polymorphs of Mn3N2 (±3 kJ/mol)

a) P-3m1, 50.9 Å³ per formula unit, energy above the lowest 44.2 kJ/mol; a = 2.908 Å, c = 6.953 Å
   Mn (0.667, 0.333, 0.836): 3 N at 2.03 Å
   Mn (0.000, 0.000, 0.500): 6 N at 2.06 Å
   N (0.667, 0.333, 0.328): 6 Mn at 2.03–2.06 Å
b) I4/mmm, 51.1 Å³ per formula unit, energy above the lowest 0.0 kJ/mol; a = 2.909 Å, c = 12.075 Å
   Mn (0.500, 0.500, 0.165): 5 N at 2.06–2.12 Å
   Mn (0.500, 0.500, 0.500): 2 N at 1.93 Å
   N (0.500, 0.500, 0.340): 6 Mn at 1.93–2.12 Å

Bond lengths by coordination number

{"bond": "Mn(III)–N", "neighbours": "3", "average length, median (Å)": "1.78", "average length, middle 80% (Å)": "1.73–2.05", "crystals": "9", "example": "Ca6MnN5"}
{"bond": "Mn(III)–N", "neighbours": "4", "average length, median (Å)": "1.98", "average length, middle 80% (Å)": "1.83–1.98", "crystals": "5", "example": "Na3MnN2"}

Polymorphs of MnNO4 (±4 kJ/mol)

1) P1, 93.0 Å³ per formula unit, energy above the lowest 0.0 kJ/mol
   Mn: 3 to 5 O at 1.57–2.08 Å, 0 to 1 N at 2.19 Å
   N: 1 to 2 O at 1.09–1.43 Å, 0 to 1 Mn at 2.19 Å
   O: 0 to 2 Mn at 1.57–2.08 Å, 0 to 1 N at 1.09–1.43 Å
2) Pnma, 87.7 Å³ per formula unit, energy above the lowest 33.1 kJ/mol
   Mn: 4 O at 1.57–1.94 Å
   N: 2 O at 1.26 Å
   O: 1 Mn at 1.57–1.94 Å, 0 to 1 N at 1.26 Å

Bond lengths by coordination number

| bond | neighbours | average length, median (Å) | average length, middle 80% (Å) | crystals | example |
| --- | --- | --- | --- | --- | --- |
| Mn(II)–N | 2 | 1.81 | 1.69–1.93 | 4 | Sr5MnN4 |
| Mn(II)–N | 4 | 2.05 | 1.97–2.22 | 7 | Zn5MnN4 |
| Mn(II)–N | 5 | 2.14 | 2.09–2.19 | 4 | MnZrN2 |